## Relaxed crystal structures (computed, ±5 kJ/mol per atom)

Mg14LaNb
Space group P-6m2 (No. 187), 16 atoms in the conventional cell
Cell: a = 6.497 Å, c = 10.192 Å
La ×1; neighbours 12 Mg at 3.25–3.27 Å
Mg ×3; neighbours 10 Mg at 3.08–3.42 Å, 2 La at 3.25 Å
Mg ×3; neighbours 10 Mg at 3.06–3.30 Å, 2 Nb at 3.25 Å
Mg ×6; neighbours 1 Nb at 3.02 Å, 10 Mg at 3.06–3.30 Å, 1 La at 3.27 Å
Mg ×2; neighbours 12 Mg at 3.11–3.26 Å
Nb ×1; neighbours 12 Mg at 3.02–3.25 Å
Volume 372.6 Å³ per formula unit, formation energy 164 kJ/mol
Same arrangement of atoms: KMg14Mn, Mg14MnCu, Mg14NbNi, Mg14TiBi

Co5O7
Space group Cmcm (No. 63), 48 atoms in the conventional cell
Cell: a = 2.877 Å, b = 9.728 Å, c = 18.328 Å
Co ×8; neighbours 6 O at 1.78–2.11 Å
Co ×4; neighbours 6 O at 2.04–2.09 Å
Co ×8; neighbours 5 O at 1.74–2.09 Å
O ×8; neighbours 5 Co at 2.02–2.11 Å
O ×8; neighbours 3 Co at 1.78–1.95 Å
O ×8; neighbours 5 Co at 2.06–2.09 Å
O ×4; neighbours 2 Co at 1.74 Å
Volume 128.2 Å³ per formula unit, formation energy -1179 kJ/mol

Li7Co5O12
Space group C2 (No. 5), 48 atoms in the conventional cell
Cell: a = 14.736 Å, b = 2.801 Å, c = 9.820 Å, β = 110.59 °
Li ×4; neighbours 6 O at 1.94–2.17 Å
Li ×4; neighbours 6 O at 1.97–2.10 Å
Li ×4; neighbours 6 O at 2.03–2.17 Å
Li ×2; neighbours 6 O at 2.00–2.05 Å
Co ×4; neighbours 6 O at 1.78–1.95 Å
Co ×4; neighbours 6 O at 1.90–1.91 Å
Co ×2; neighbours 6 O at 1.91 Å
O ×4; neighbours 3 Co at 1.90–1.92 Å, 3 Li at 2.06–2.17 Å
O ×4; neighbours 3 Co at 1.91–1.95 Å, 3 Li at 2.07–2.10 Å
O ×4; neighbours 1 Co at 1.78 Å, 5 Li at 1.94–2.05 Å
O ×4; neighbours 3 Co at 1.91 Å, 3 Li at 2.08–2.17 Å
O ×4; neighbours 3 Co at 1.91 Å, 3 Li at 2.08–2.12 Å
O ×4; neighbours 2 Co at 1.86–1.90 Å, 4 Li at 1.97–2.09 Å
Volume 189.7 Å³ per formula unit, formation energy -3994 kJ/mol